Relaxed crystal structures (calculated, ±0.7 kcal/mol per atom)

### BaMgPrMn2O6
Space group Pm (No. 6), 11 atoms in the conventional cell
Cell: a = 5.758 Å, b = 3.679 Å, c = 7.240 Å, β = 90.12 °
Ba ×1 at 0.9003 0.5000 0.4957; neighbours 9 O at 2.55–3.20 Å
Pr ×1 at 0.8563 0.0000 0.0101; neighbours 7 O at 2.27–2.63 Å
Mg ×1 at 0.4298 0.0000 0.4429; neighbours 5 O at 1.93–2.16 Å
Mn ×1 at 0.4415 0.5000 0.7660; neighbours 5 O at 1.87–2.09 Å
Mn ×1 at 0.3096 0.5000 0.1439; neighbours 4 O at 2.01–2.17 Å
O ×1 at 0.6002 0.5000 0.9912; neighbours 2 Mn at 1.87–2.01 Å, 2 Pr at 2.36 Å
O ×1 at 0.1139 0.5000 0.8880; neighbours 2 Mn at 2.08–2.17 Å, 2 Pr at 2.52 Å, 1 Ba at 3.09 Å
O ×1 at 0.5988 0.0000 0.7093; neighbours 2 Mn at 2.09 Å, 1 Mg at 2.16 Å, 1 Pr at 2.63 Å, 2 Ba at 2.97 Å
O ×1 at 0.1905 0.0000 0.2333; neighbours 1 Mg at 2.05 Å, 2 Mn at 2.07 Å, 1 Pr at 2.51 Å, 2 Ba at 3.13 Å
O ×1 at 0.3458 0.5000 0.5180; neighbours 1 Mn at 1.88 Å, 2 Mg at 1.98 Å, 2 Ba at 2.57–3.20 Å
O ×1 at 0.7133 0.0000 0.3016; neighbours 1 Mg at 1.93 Å, 1 Pr at 2.27 Å, 2 Ba at 2.55 Å
Volume 153.4 Å³ per formula unit, formation energy -687 kcal/mol

### Tl2Ba2Mg2Mn3O10
Space group P1 (No. 1), 19 atoms in the conventional cell
Cell: a = 3.623 Å, b = 3.666 Å, c = 21.261 Å, α = 88.63 °, β = 88.81 °, γ = 89.99 °
Ba ×1 at 0.0772 0.0086 0.7081; neighbours 7 O at 2.65–2.97 Å
Ba ×1 at 0.0090 0.9245 0.2749; neighbours 7 O at 2.60–3.02 Å
Mg ×1 at 0.0312 0.9520 0.0878; neighbours 6 O at 1.96–2.40 Å
Mg ×1 at 0.0512 0.0239 0.9172; neighbours 5 O at 1.96–2.26 Å
Mn ×1 at 0.5222 0.4407 0.1664; neighbours 5 O at 1.84–2.06 Å
Mn ×1 at 0.5615 0.5415 0.8306; neighbours 4 O at 1.83–1.92 Å
Mn ×1 at 0.5421 0.4903 0.9945; neighbours 5 O at 1.87–2.23 Å
Tl ×1 at 0.5418 0.5412 0.5542; neighbours 2 O at 2.23–2.29 Å
Tl ×1 at 0.4896 0.4198 0.4153; neighbours 4 O at 2.28–2.98 Å
O ×1 at 0.5234 0.9415 0.1615; neighbours 2 Mn at 1.84 Å, 2 Mg at 2.39 Å, 2 Ba at 3.01 Å
O ×1 at 0.5112 0.4279 0.2572; neighbours 1 Mn at 1.93 Å, 4 Ba at 2.60 Å
O ×1 at 0.0280 0.4476 0.1206; neighbours 2 Mg at 1.96 Å, 2 Mn at 2.06 Å
O ×1 at 0.9938 0.0578 0.3976; neighbours 4 Tl at 2.28–2.98 Å, 1 Ba at 2.66 Å
O ×1 at 0.0444 0.5350 0.9748; neighbours 2 Mn at 1.87 Å, 2 Mg at 2.15–2.26 Å
O ×1 at 0.0606 0.6930 0.8382; neighbours 2 Mn at 1.90 Å, 1 Mg at 2.09 Å, 1 Ba at 2.97 Å
O ×1 at 0.5722 0.5083 0.7448; neighbours 1 Mn at 1.83 Å, 4 Ba at 2.68–2.71 Å
O ×1 at 0.5530 0.2113 0.9022; neighbours 2 Mn at 1.92–2.23 Å, 2 Mg at 1.96 Å
O ×1 at 0.5984 0.0221 0.6153; neighbours 2 Tl at 2.23–2.29 Å, 2 Ba at 2.65–2.70 Å
O ×1 at 0.5380 0.9717 0.0305; neighbours 2 Mn at 1.94–2.03 Å, 2 Mg at 2.18 Å
Volume 282.2 Å³ per formula unit, formation energy -912 kcal/mol

### TlBa2MgYMn2O7
Space group Pm (No. 6), 14 atoms in the conventional cell
Cell: a = 3.936 Å, b = 3.748 Å, c = 15.727 Å, β = 90.39 °
Ba ×1 at 0.4902 0.5000 0.2500; neighbours 9 O at 2.59–3.37 Å
Ba ×1 at 0.5035 0.5000 0.7413; neighbours 8 O at 2.73–2.99 Å
Y ×1 at 0.4975 0.5000 0.5037; neighbours 8 O at 2.31–2.47 Å
Mg ×1 at 0.5137 0.0000 0.0520; neighbours 2 O at 1.95 Å
Mn ×1 at 0.9944 0.0000 0.3890; neighbours 5 O at 1.95–2.02 Å
Mn ×1 at 0.0005 0.0000 0.6217; neighbours 5 O at 1.91–2.10 Å
Tl ×1 at 0.0083 0.0000 0.9050; neighbours 1 O at 2.36 Å
O ×1 at 0.9909 0.0000 0.2649; neighbours 1 Mn at 1.95 Å, 4 Ba at 2.73 Å
O ×1 at 0.9953 0.5000 0.4235; neighbours 2 Mn at 1.95 Å, 2 Y at 2.34 Å, 2 Ba at 3.36 Å
O ×1 at 0.4952 0.0000 0.4184; neighbours 2 Mn at 2.02 Å, 2 Y at 2.31 Å, 2 Ba at 3.24 Å
O ×1 at 0.4999 0.0000 0.6019; neighbours 2 Mn at 1.99 Å, 2 Y at 2.43 Å, 2 Ba at 2.88 Å
O ×1 at 0.5070 0.5000 0.0853; neighbours 2 Mg at 1.95 Å, 1 Ba at 2.59 Å
O ×1 at 0.9999 0.5000 0.5983; neighbours 2 Mn at 1.91 Å, 2 Y at 2.47 Å, 2 Ba at 2.99 Å
O ×1 at 0.0038 0.0000 0.7551; neighbours 1 Mn at 2.10 Å, 1 Tl at 2.36 Å, 4 Ba at 2.73 Å
Volume 232.0 Å³ per formula unit, formation energy -785 kcal/mol